## Relaxed crystal structure (computed, ±0.03 eV per atom)

### CuSeO3
Space group P-1 (No. 2), 30 atoms in the conventional cell
Cell: a = 4.704 Å, b = 8.525 Å, c = 10.547 Å, α = 66.88 °, β = 88.27 °, γ = 88.35 °
Cu ×2 at 0.5329 0.0057 0.7447
Cu ×2 at 0.9704 0.3569 0.6656
Cu ×1 at 0.0000 0.0000 0.0000
Cu ×1 at 0.0000 0.0000 0.5000
Se ×2 at 0.4206 0.3068 0.8801
Se ×2 at 0.4602 0.2693 0.4783
Se ×2 at 0.0263 0.7458 0.8307
O ×2 at 0.8808 0.9219 0.8555
O ×2 at 0.3018 0.0755 0.5774
O ×2 at 0.2833 0.4468 0.7315
O ×2 at 0.6262 0.2178 0.1695
O ×2 at 0.0638 0.1985 0.3349
O ×2 at 0.6954 0.2225 0.6138
O ×2 at 0.7732 0.2998 0.8451
O ×2 at 0.3125 0.1167 0.8769
O ×2 at 0.2151 0.4032 0.4976
Volume 64.8 Å³ per formula unit, formation energy -4.52 eV per formula unit